Relaxed crystal structures (calculated, machine-learned potential, ±0.05 eV per atom)

SmAl3B4O12
Space group C2/c (No. 15), 80 atoms in the conventional cell
Cell: a = 7.209 Å, b = 9.312 Å, c = 11.051 Å, β = 103.20 °
Sm ×4 at 0.0000 0.9632 0.7500; neighbours 12 O at 2.34–3.11 Å
Al ×8 at 0.0558 0.7502 0.0287; neighbours 6 O at 1.84–1.94 Å
Al ×4 at 0.0000 0.4111 0.7500; neighbours 6 O at 1.84–1.93 Å
B ×8 at 0.1931 0.6860 0.7219; neighbours 3 O at 1.36–1.38 Å
B ×8 at 0.7510 0.4713 0.5047; neighbours 3 O at 1.37 Å
O ×8 at 0.9061 0.0978 0.5640; neighbours 1 B at 1.37 Å, 1 Al at 1.87 Å, 1 Sm at 2.37 Å
O ×8 at 0.8401 0.2638 0.7949; neighbours 1 B at 1.38 Å, 2 Al at 1.93 Å, 2 Sm at 3.02–3.11 Å
O ×8 at 0.0604 0.7595 0.6376; neighbours 1 B at 1.36 Å, 1 Al at 1.84 Å, 1 Sm at 2.36 Å
O ×8 at 0.7498 0.3804 0.9971; neighbours 1 B at 1.38 Å, 2 Al at 1.93–1.94 Å, 1 Sm at 3.01 Å
O ×8 at 0.1884 0.5419 0.7410; neighbours 1 B at 1.36 Å, 1 Al at 1.84 Å, 1 Sm at 2.34 Å
O ×8 at 0.9036 0.3969 0.5739; neighbours 1 B at 1.37 Å, 2 Al at 1.89–1.92 Å
Volume 180.6 Å³ per formula unit, formation energy −64.22 eV per formula unit

CoVO4
Space group Imma (No. 74), 24 atoms in the conventional cell
Cell: a = 5.608 Å, b = 5.710 Å, c = 7.674 Å
V ×4 at 0.0000 0.7500 0.8768; neighbours 4 O at 1.66–1.82 Å
Co ×4 at 0.5000 0.0000 0.0000; neighbours 6 O at 1.89–1.90 Å
O ×8 at 0.0000 0.5198 0.7457; neighbours 1 V at 1.66 Å, 1 Co at 1.89 Å
O ×8 at 0.2248 0.7500 0.4979; neighbours 1 V at 1.82 Å, 2 Co at 1.90 Å
Volume 61.4 Å³ per formula unit, formation energy −10.80 eV per formula unit

Sc2IrGa
Space group Fm-3m (No. 225), 16 atoms in the conventional cell
Cell: a = 6.530 Å
Sc ×8 at 0.7500 0.2500 0.7500; neighbours 4 Ir at 2.83 Å, 4 Ga at 2.83 Å, 6 Sc at 3.27 Å
Ga ×4 at 0.0000 0.0000 0.0000; neighbours 8 Sc at 2.83 Å, 6 Ir at 3.27 Å
Ir ×4 at 0.0000 0.5000 0.0000; neighbours 8 Sc at 2.83 Å, 6 Ga at 3.27 Å
Volume 69.6 Å³ per formula unit, formation energy −3.17 eV per formula unit

Tl6WO12
Space group R-3 (No. 148), 57 atoms in the conventional cell
Cell: a = 9.666 Å, c = 9.315 Å
Tl ×18 at 0.2555 0.0411 0.3495; neighbours 7 O at 2.10–2.73 Å
W ×3 at 0.3333 0.6667 0.6667; neighbours 6 O at 1.92 Å
O ×18 at 0.5154 0.1568 0.4481; neighbours 1 W at 1.92 Å, 3 Tl at 2.30–2.73 Å
O ×18 at 0.2220 0.0201 0.6031; neighbours 4 Tl at 2.10–2.38 Å
Volume 251.2 Å³ per formula unit, formation energy −21.60 eV per formula unit